# Relaxed crystal structures (calculated, ±0.03 eV/atom)

Rb3VF6
Space group Fm-3m (No. 225), 40 atoms in the conventional cell
Cell: a = 9.032 Å
Rb ×8 at 0.2500 0.7500 0.2500; neighbours 12 F at 3.21 Å
Rb ×4 at 0.5000 0.0000 0.5000; neighbours 6 F at 2.59 Å
V ×4 at 0.5000 0.0000 0.0000; neighbours 6 F at 1.93 Å
F ×24 at 0.2135 0.0000 0.5000; neighbours 1 V at 1.93 Å, 5 Rb at 2.59–3.21 Å
Volume 184.2 Å³ per formula unit, formation energy -3.122 eV/atom
Same arrangement of atoms: K3LuF6, Rb3TmF6, Rb3HoCl6, Cs3InCl6

Li4MnFe5O12
Space group P1 (No. 1), 22 atoms in the conventional cell
Cell: a = 5.007 Å, b = 5.020 Å, c = 9.784 Å, α = 91.66 °, β = 90.12 °, γ = 119.18 °
Li ×1 at 0.5977 0.2511 0.2446; neighbours 6 O at 2.00–2.34 Å
Li ×1 at 0.9461 0.2648 0.7453; neighbours 6 O at 2.03–2.41 Å
Li ×1 at 0.9109 0.8752 0.2451; neighbours 6 O at 2.00–2.25 Å
Li ×1 at 0.2750 0.9047 0.7464; neighbours 6 O at 2.08–2.24 Å
Mn ×1 at 0.9221 0.9052 0.5068; neighbours 6 O at 1.87–1.93 Å
Fe ×1 at 0.9396 0.2363 0.0134; neighbours 6 O at 1.95–2.06 Å
Fe ×1 at 0.2551 0.5716 0.4788; neighbours 6 O at 1.96–2.14 Å
Fe ×1 at 0.5897 0.2449 0.5146; neighbours 6 O at 1.96–2.07 Å
Fe ×1 at 0.2724 0.8918 0.0104; neighbours 6 O at 1.83–2.12 Å
Fe ×1 at 0.6137 0.5599 0.9746; neighbours 6 O at 1.92–2.22 Å
O ×1 at 0.6037 0.9130 0.6085; neighbours 1 Mn at 1.90 Å, 2 Fe at 1.96–2.13 Å, 2 Li at 2.12–2.18 Å
O ×1 at 0.9048 0.2027 0.3941; neighbours 1 Mn at 1.92 Å, 2 Fe at 1.98–2.06 Å, 2 Li at 2.18–2.22 Å
O ×1 at 0.6132 0.2148 0.8845; neighbours 3 Fe at 1.92–2.12 Å, 2 Li at 2.08–2.10 Å
O ×1 at 0.2591 0.5722 0.8977; neighbours 3 Fe at 1.89–2.04 Å, 2 Li at 2.14–2.24 Å
O ×1 at 0.9137 0.5639 0.1137; neighbours 3 Fe at 1.95–2.04 Å, 2 Li at 2.00–2.08 Å
O ×1 at 0.2778 0.2099 0.1096; neighbours 3 Fe at 1.83–2.22 Å, 2 Li at 2.00–2.25 Å
O ×1 at 0.5981 0.9025 0.1080; neighbours 3 Fe at 1.87–2.16 Å, 2 Li at 2.12–2.17 Å
O ×1 at 0.9481 0.5969 0.6078; neighbours 1 Mn at 1.92 Å, 2 Fe at 2.00–2.04 Å, 2 Li at 2.08–2.17 Å
O ×1 at 0.2334 0.2275 0.6104; neighbours 1 Mn at 1.87 Å, 2 Fe at 1.98–2.14 Å, 2 Li at 2.03–2.21 Å
O ×1 at 0.2375 0.9127 0.3946; neighbours 1 Mn at 1.91 Å, 2 Fe at 1.96–2.07 Å, 2 Li at 2.13–2.34 Å
O ×1 at 0.6120 0.5755 0.3953; neighbours 1 Mn at 1.93 Å, 2 Fe at 1.96–2.02 Å, 2 Li at 2.14 Å
O ×1 at 0.9729 0.9061 0.8959; neighbours 3 Fe at 1.90–2.06 Å, 2 Li at 2.11–2.41 Å
Volume 214.6 Å³ per formula unit, formation energy -1.810 eV/atom

* * *

# Relaxed crystal structures (±0.7 kcal/mol per atom)

### Ba3Dy4O9
Space group R3 (No. 146), 48 atoms in the conventional cell
Cell: a = 6.080 Å, c = 25.440 Å
Ba ×3 at 0.3333 0.6667 0.6688; neighbours 9 O at 2.73–3.51 Å
Ba ×3 at 0.0000 0.0000 0.8365; neighbours 9 O at 2.74–3.48 Å
Ba ×3 at 0.6667 0.3333 0.7551; neighbours 12 O at 2.64–3.44 Å
Dy ×3 at 0.6667 0.3333 0.9090; neighbours 6 O at 2.21–2.41 Å
Dy ×3 at 0.3333 0.6667 0.8038; neighbours 6 O at 2.22–2.28 Å
Dy ×3 at 0.3333 0.6667 0.9295; neighbours 6 O at 2.20–2.43 Å
Dy ×3 at 0.0000 0.0000 0.7011; neighbours 6 O at 2.22–2.29 Å
O ×9 at 0.4416 0.0145 0.9750; neighbours 3 Dy at 2.20–2.41 Å, 3 Ba at 2.73–3.51 Å
O ×9 at 0.4309 0.9871 0.8625; neighbours 3 Dy at 2.21–2.43 Å, 3 Ba at 2.74–3.48 Å
O ×9 at 0.6672 0.8988 0.7526; neighbours 2 Dy at 2.22 Å, 4 Ba at 2.64–3.44 Å
Volume 271.5 Å³ per formula unit, formation energy -1297 kcal/mol

### HoBiO3
Space group Pnma (No. 62), 20 atoms in the conventional cell
Cell: a = 6.222 Å, b = 8.343 Å, c = 5.712 Å
Ho ×4 at 0.5000 0.5000 0.0000; neighbours 6 O at 2.27–2.30 Å
Bi ×4 at 0.9708 0.7500 0.0135; neighbours 4 O at 2.14–2.77 Å
O ×4 at 0.4495 0.2500 0.1489; neighbours 2 Bi at 2.14–2.77 Å, 2 Ho at 2.27 Å
O ×8 at 0.1801 0.9337 0.1628; neighbours 1 Bi at 2.18 Å, 2 Ho at 2.27–2.30 Å
Volume 74.1 Å³ per formula unit, formation energy -293 kcal/mol

### Mg2Ni2Ta2O9
Space group P-3c1 (No. 165), 30 atoms in the conventional cell
Cell: a = 5.126 Å, c = 13.895 Å
Mg ×4 at 0.3333 0.6667 0.1914; neighbours 6 O at 2.01–2.19 Å
Ta ×4 at 0.0000 0.0000 0.1419; neighbours 6 O at 1.90–2.11 Å
Ni ×4 at 0.3333 0.6667 0.4877; neighbours 6 O at 2.06–2.09 Å
O ×12 at 0.3481 0.0261 0.4158; neighbours 1 Ta at 1.90 Å, 2 Ni at 2.06–2.09 Å, 1 Mg at 2.19 Å
O ×6 at 0.2883 0.2883 0.2500; neighbours 2 Mg at 2.01 Å, 2 Ta at 2.11 Å
Volume 158.1 Å³ per formula unit, formation energy -911 kcal/mol

### MgNb2Te4Cl10O
Space group P1 (No. 1), 18 atoms in the conventional cell
Cell: a = 6.720 Å, b = 8.580 Å, c = 8.987 Å, α = 82.54 °, β = 86.46 °, γ = 73.52 °
Mg ×1 at 0.1744 0.4949 0.5896; neighbours 1 O at 2.23 Å, 5 Cl at 2.38–2.50 Å
Nb ×1 at 0.5163 0.6576 0.6396; neighbours 1 O at 2.04 Å, 5 Cl at 2.30–2.50 Å
Nb ×1 at 0.5252 0.3434 0.3648; neighbours 1 O at 1.85 Å, 5 Cl at 2.27–2.59 Å
Te ×1 at 0.1867 0.8936 0.1787; neighbours 2 Te at 2.72 Å
Te ×1 at 0.0891 0.1814 0.9965; neighbours 2 Te at 2.72 Å
Te ×1 at 0.9136 0.7910 0.0320; neighbours 2 Te at 2.72 Å
Te ×1 at 0.8089 0.0813 0.8532; neighbours 2 Te at 2.72 Å
Cl ×1 at 0.4711 0.1559 0.2080; neighbours 1 Nb at 2.39 Å
Cl ×1 at 0.3672 0.4748 0.8229; neighbours 1 Nb at 2.49 Å, 1 Mg at 2.49 Å
Cl ×1 at 0.8461 0.1854 0.4326; neighbours 1 Nb at 2.27 Å
Cl ×1 at 0.1410 0.5055 0.3163; neighbours 1 Mg at 2.47 Å, 1 Nb at 2.59 Å
Cl ×1 at 0.6179 0.5028 0.1637; neighbours 1 Nb at 2.29 Å
Cl ×1 at 0.3431 0.2008 0.5649; neighbours 1 Mg at 2.49 Å, 1 Nb at 2.50 Å
Cl ×1 at 0.8620 0.4730 0.7203; neighbours 1 Mg at 2.38 Å, 1 Nb at 2.50 Å
Cl ×1 at 0.6599 0.7879 0.4386; neighbours 1 Nb at 2.30 Å
Cl ×1 at 0.1567 0.7911 0.5779; neighbours 1 Nb at 2.43 Å, 1 Mg at 2.50 Å
Cl ×1 at 0.5115 0.8247 0.8255; neighbours 1 Nb at 2.33 Å
O ×1 at 0.4944 0.4906 0.5034; neighbours 2 Nb at 1.85–2.04 Å, 1 Mg at 2.23 Å
Volume 492.4 Å³ per formula unit, formation energy -522 kcal/mol

### C
Space group Immm (No. 71), 2 atoms in the conventional cell
Cell: a = 1.279 Å, b = 3.409 Å, c = 5.872 Å
C ×2 at 0.0000 0.5000 0.0000; neighbours 2 C at 1.28 Å
Volume 12.8 Å³ per formula unit, formation energy 26 kcal/mol

### CsZnTbSe3
Space group Cmcm (No. 63), 24 atoms in the conventional cell
Cell: a = 4.138 Å, b = 15.710 Å, c = 10.927 Å
Cs ×4 at 0.5000 0.2587 0.2500; neighbours 8 Se at 3.58–3.88 Å
Tb ×4 at 0.5000 0.0000 0.5000; neighbours 6 Se at 2.86 Å
Zn ×4 at 0.0000 0.0402 0.2500; neighbours 4 Se at 2.43–2.55 Å
Se ×8 at 0.5000 0.3804 0.9413; neighbours 1 Zn at 2.43 Å, 2 Tb at 2.87 Å, 3 Cs at 3.66–3.88 Å
Se ×4 at 0.0000 0.4450 0.2500; neighbours 2 Zn at 2.55 Å, 2 Tb at 2.86 Å, 2 Cs at 3.58 Å
Volume 177.6 Å³ per formula unit, formation energy -231 kcal/mol